# Crystal structures (calculated, machine-learned potential, ±1.2 kcal/mol per atom)

HoNiSb2
Space group P4/nmm (No. 129), 8 atoms in the conventional cell, origin choice 2
Cell: a = 4.290 Å, c = 9.261 Å
Ho ×2 at 0.2500 0.2500 0.7409; neighbours 4 Ni at 3.09 Å, 9 Sb at 3.16–3.59 Å, 4 Ho at 4.29 Å
Ni ×2 at 0.7500 0.2500 0.5000; neighbours 4 Sb at 2.54 Å, 4 Ni at 3.03 Å, 4 Ho at 3.09 Å
Sb ×2 at 0.7500 0.2500 0.0000; neighbours 4 Sb at 3.03 Å, 4 Ho at 3.22 Å
Sb ×2 at 0.2500 0.2500 0.3536; neighbours 4 Ni at 2.54 Å, 5 Ho at 3.16–3.59 Å
Volume 85.2 Å³ per formula unit, formation energy -76 kcal/mol

PdCrN5Br4Cl
Space group P2_1/c (No. 14), 48 atoms in the conventional cell
Cell: a = 7.878 Å, b = 15.720 Å, c = 10.644 Å, β = 128.68 °
Cr ×4 at 0.4087 0.9330 0.1761; neighbours 3 N at 1.54–2.11 Å, 1 Cl at 2.19 Å, 1 Br at 3.17 Å
Pd ×4 at 0.9037 0.8428 0.6789; neighbours 4 Br at 2.38–2.49 Å
Br ×4 at 0.8067 0.9816 0.5351; neighbours 1 N at 1.85 Å, 1 Pd at 2.49 Å, 1 Cr at 3.17 Å
Br ×4 at 0.2604 0.8489 0.7409; neighbours 1 N at 2.01 Å, 1 Pd at 2.45 Å
Br ×4 at 0.4440 0.1547 0.3741; neighbours 1 N at 2.02 Å, 1 Pd at 2.43 Å
Br ×4 at 0.9897 0.7137 0.8233; neighbours 1 Pd at 2.38 Å
N ×4 at 0.3958 0.7991 0.1762; neighbours 2 N at 1.25 Å, 1 Cr at 2.11 Å
N ×4 at 0.4942 0.7797 0.1228; neighbours 1 N at 1.25 Å, 1 Br at 2.02 Å
N ×4 at 0.6995 0.2232 0.7686; neighbours 1 N at 1.26 Å, 1 Br at 2.01 Å
N ×4 at 0.6814 0.9509 0.3256; neighbours 1 Cr at 1.72 Å, 1 Br at 1.85 Å
N ×4 at 0.6989 0.0451 0.7466; neighbours 1 Cr at 1.54 Å
Cl ×4 at 0.2462 0.0117 0.9602; neighbours 1 Cr at 2.19 Å
Volume 257.2 Å³ per formula unit, formation energy 156 kcal/mol

NaSrPrNbO6
Space group Pnnn (No. 48), 40 atoms in the conventional cell, origin choice 2
Cell: a = 8.095 Å, b = 8.187 Å, c = 8.219 Å
Na ×2 at 0.7500 0.7500 0.7500; neighbours 4 O at 2.48 Å
Na ×2 at 0.2500 0.7500 0.2500; neighbours 4 O at 2.39 Å
Sr ×2 at 0.7500 0.2500 0.2500; neighbours 12 O at 2.67–3.13 Å
Sr ×2 at 0.2500 0.2500 0.7500; neighbours 8 O at 2.56–2.71 Å
Pr ×4 at 0.5000 0.5000 0.5000; neighbours 6 O at 2.20 Å
Nb ×4 at 0.0000 0.0000 0.0000; neighbours 6 O at 1.98 Å
O ×8 at 0.5554 0.7640 0.5174; neighbours 1 Nb at 1.99 Å, 1 Pr at 2.21 Å, 1 Na at 2.48 Å, 2 Sr at 2.71–3.13 Å
O ×8 at 0.7641 0.4414 0.5304; neighbours 1 Nb at 1.98 Å, 1 Pr at 2.21 Å, 1 Na at 2.39 Å, 1 Sr at 2.79 Å
O ×8 at 0.4505 0.4920 0.7627; neighbours 1 Nb at 1.99 Å, 1 Pr at 2.20 Å, 2 Sr at 2.56–2.67 Å
Volume 136.2 Å³ per formula unit, formation energy -685 kcal/mol

NaNbSiGeP2O12
Space group Cc (No. 9), 216 atoms in the conventional cell
Cell: a = 14.709 Å, b = 8.499 Å, c = 21.767 Å, β = 90.23 °
Na ×4 at 0.0050 0.0028 0.4966; neighbours 6 O at 2.33–2.61 Å
Na ×4 at 0.6654 0.9974 0.8300; neighbours 6 O at 2.31–2.58 Å
Na ×4 at 0.3375 0.0017 0.1630; neighbours 6 O at 2.31–2.65 Å
Nb ×4 at 0.4997 0.4973 0.6414; neighbours 6 O at 1.87–1.98 Å
Nb ×4 at 0.6667 0.0036 0.9746; neighbours 6 O at 1.86–1.98 Å
Nb ×4 at 0.3304 0.9941 0.3078; neighbours 6 O at 1.84–2.03 Å
Si ×4 at 0.8531 0.1287 0.2525; neighbours 4 O at 1.59–1.65 Å
Si ×4 at 0.6752 0.7124 0.5857; neighbours 4 O at 1.59–1.63 Å
Si ×4 at 0.1850 0.1315 0.9182; neighbours 4 O at 1.59–1.63 Å
Ge ×4 at 0.9988 0.0004 0.3553; neighbours 6 O at 1.78–1.94 Å
Ge ×4 at 0.6684 0.9947 0.6887; neighbours 6 O at 1.78–1.92 Å
Ge ×4 at 0.3297 0.9971 0.0219; neighbours 6 O at 1.79–1.93 Å
P ×4 at 0.5060 0.2160 0.2510; neighbours 4 O at 1.52–1.53 Å
P ×4 at 0.6373 0.6572 0.2503; neighbours 4 O at 1.51–1.54 Å
P ×4 at 0.5216 0.1278 0.5837; neighbours 4 O at 1.51–1.54 Å
P ×4 at 0.8050 0.1533 0.5844; neighbours 4 O at 1.51–1.54 Å
P ×4 at 0.3421 0.7161 0.9186; neighbours 4 O at 1.52–1.55 Å
P ×4 at 0.4703 0.1518 0.9175; neighbours 4 O at 1.51–1.55 Å
O ×4 at 0.5189 0.3171 0.3080; neighbours 1 P at 1.52 Å, 1 Ge at 1.89 Å
O ×4 at 0.9009 0.0617 0.3130; neighbours 1 Si at 1.60 Å, 1 Ge at 1.78 Å
O ×4 at 0.5812 0.6215 0.3068; neighbours 1 P at 1.51 Å, 1 Ge at 1.91 Å
O ×4 at 0.4940 0.6858 0.6926; neighbours 1 P at 1.53 Å, 1 Nb at 1.95 Å
O ×4 at 0.1008 0.9212 0.6920; neighbours 1 P at 1.53 Å, 1 Nb at 1.96 Å
O ×4 at 0.4157 0.3981 0.6924; neighbours 1 Si at 1.62 Å, 1 Nb at 1.87 Å
O ×4 at 0.6857 0.8200 0.6453; neighbours 1 Si at 1.59 Å, 1 Ge at 1.78 Å
O ×4 at 0.5671 0.0620 0.6408; neighbours 1 P at 1.52 Å, 1 Ge at 1.90 Å
O ×4 at 0.7482 0.1234 0.6414; neighbours 1 P at 1.52 Å, 1 Ge at 1.91 Å
O ×4 at 0.6589 0.1808 0.0247; neighbours 1 Si at 1.63 Å, 1 Nb at 1.86 Å
O ×4 at 0.7632 0.9165 0.0263; neighbours 1 P at 1.53 Å, 1 Nb at 1.95 Å
O ×4 at 0.5785 0.8917 0.0256; neighbours 1 P at 1.53 Å, 1 Nb at 1.96 Å
O ×4 at 0.3534 0.8122 0.9770; neighbours 1 P at 1.52 Å, 1 Ge at 1.88 Å
O ×4 at 0.2335 0.0583 0.9773; neighbours 1 Si at 1.59 Å, 1 Ge at 1.79 Å
O ×4 at 0.4143 0.1126 0.9738; neighbours 1 P at 1.52 Å, 1 Ge at 1.90 Å
O ×4 at 0.3283 0.1834 0.3617; neighbours 1 P at 1.52 Å, 1 Nb at 1.99 Å
O ×4 at 0.4320 0.9187 0.3582; neighbours 1 P at 1.53 Å, 1 Nb at 1.96 Å
O ×4 at 0.2467 0.8956 0.3569; neighbours 1 Si at 1.63 Å, 1 Nb at 1.84 Å
O ×4 at 0.4260 0.3864 0.4131; neighbours 1 P at 1.52 Å, 1 Ge at 1.92 Å, 1 Na at 2.37 Å
O ×4 at 0.4780 0.6712 0.4127; neighbours 1 P at 1.51 Å, 1 Ge at 1.94 Å, 1 Na at 2.35 Å
O ×4 at 0.0892 0.9523 0.4085; neighbours 1 Si at 1.59 Å, 1 Ge at 1.81 Å, 1 Na at 2.33 Å
O ×4 at 0.5851 0.6006 0.5880; neighbours 1 Si at 1.63 Å, 1 Nb at 1.93 Å, 1 Na at 2.45 Å
O ×4 at 0.5085 0.3075 0.5888; neighbours 1 P at 1.54 Å, 1 Nb at 1.98 Å, 1 Na at 2.61 Å
O ×4 at 0.8997 0.0754 0.5883; neighbours 1 P at 1.54 Å, 1 Nb at 1.98 Å, 1 Na at 2.61 Å
O ×4 at 0.5889 0.8890 0.7453; neighbours 1 P at 1.52 Å, 1 Ge at 1.92 Å, 1 Na at 2.34 Å
O ×4 at 0.6404 0.1660 0.7425; neighbours 1 P at 1.51 Å, 1 Ge at 1.91 Å, 1 Na at 2.41 Å
O ×4 at 0.7564 0.9537 0.7453; neighbours 1 Si at 1.59 Å, 1 Ge at 1.82 Å, 1 Na at 2.31 Å
O ×4 at 0.7567 0.1098 0.9214; neighbours 1 P at 1.55 Å, 1 Nb at 1.98 Å, 1 Na at 2.58 Å
O ×4 at 0.6749 0.8217 0.9215; neighbours 1 Si at 1.62 Å, 1 Nb at 1.93 Å, 1 Na at 2.49 Å
O ×4 at 0.5666 0.0794 0.9217; neighbours 1 P at 1.55 Å, 1 Nb at 1.97 Å, 1 Na at 2.57 Å
O ×4 at 0.2655 0.8902 0.0791; neighbours 1 Si at 1.60 Å, 1 Ge at 1.81 Å, 1 Na at 2.31 Å
O ×4 at 0.3177 0.1708 0.0780; neighbours 1 P at 1.51 Å, 1 Ge at 1.92 Å, 1 Na at 2.36 Å
O ×4 at 0.4306 0.9533 0.0763; neighbours 1 P at 1.51 Å, 1 Ge at 1.93 Å, 1 Na at 2.37 Å
O ×4 at 0.4198 0.1147 0.2547; neighbours 1 P at 1.53 Å, 1 Nb at 2.03 Å, 1 Na at 2.52 Å
O ×4 at 0.3424 0.8214 0.2538; neighbours 1 Si at 1.65 Å, 1 Nb at 1.89 Å, 1 Na at 2.50 Å
O ×4 at 0.2349 0.0923 0.2561; neighbours 1 P at 1.54 Å, 1 Nb at 1.98 Å, 1 Na at 2.65 Å
Volume 226.7 Å³ per formula unit, formation energy -1076 kcal/mol

SmYCo2Ni2
Space group Imm2 (No. 44), 12 atoms in the conventional cell
Cell: a = 4.969 Å, b = 5.118 Å, c = 7.330 Å
Sm ×2 at 0.0000 0.0000 0.2473; neighbours 6 Ni at 2.94–3.05 Å, 6 Co at 2.99 Å, 4 Y at 3.11–3.13 Å
Y ×2 at 0.5000 0.0000 0.5024; neighbours 6 Ni at 2.93–3.05 Å, 6 Co at 2.99 Å, 4 Sm at 3.11–3.13 Å
Co ×4 at 0.2498 0.0000 0.8747; neighbours 2 Co at 2.48 Å, 4 Ni at 2.55 Å, 3 Y at 2.99 Å, 3 Sm at 2.99 Å
Ni ×4 at 0.5000 0.7493 0.1253; neighbours 4 Co at 2.55 Å, 2 Ni at 2.55 Å, 3 Y at 2.93–3.05 Å, 3 Sm at 2.94–3.05 Å
Volume 93.2 Å³ per formula unit, formation energy -37 kcal/mol

Cs2PbN2Cl2O6
Space group I4_1/amd (No. 141), 52 atoms in the conventional cell, origin choice 2
Cell: a = 5.639 Å, c = 32.168 Å
Cs ×8 at 0.5000 0.2500 0.6979; neighbours 8 O at 3.10–3.62 Å, 4 Cl at 3.49–3.85 Å
Pb ×4 at 0.0000 0.7500 0.6250; neighbours 4 O at 2.75 Å, 4 Cl at 2.83 Å
N ×8 at 0.5000 0.7500 0.7766; neighbours 3 O at 1.23–1.26 Å
Cl ×8 at 0.5000 0.7500 0.6337; neighbours 2 Pb at 2.83 Å, 4 Cs at 3.49–3.85 Å
O ×16 at 0.5000 0.9424 0.7965; neighbours 1 N at 1.26 Å, 1 Pb at 2.75 Å, 3 Cs at 3.32–3.62 Å
O ×8 at 0.5000 0.7500 0.7382; neighbours 1 N at 1.23 Å, 2 Cs at 3.10 Å
Volume 255.7 Å³ per formula unit, formation energy -338 kcal/mol